## Numbers of Se neighbours of Eu, 66 sites with Se alone (computed, machine-learned potential)

- 8: share 56%
- 6: share 26%
- 9: share 12%
- 7: share 6%

* * *

## Numbers of Br neighbours of Fe, 31 sites with Br alone

neighbours: 4, 6
share: 61%, 39%

* * *

## Numbers of O neighbours of Fe, 16274 sites with O alone

- 6: share 68%
- 4: share 16%
- 5: share 15%
- other: share 1%

* * *

## Numbers of Se neighbours of Fe, 171 sites with Se alone

neighbours  share
4           51%
6           46%
other       2%